# Relaxed crystal structure (calculated, machine-learned potential, ±0.05 eV per atom)

SrHgSn
Space group P6_3mc (No. 186), 6 atoms in the conventional cell
Cell: a = 4.876 Å, c = 8.089 Å
Sr ×2 at 0.0000 0.0000 0.7529; neighbours 6 Hg at 3.26–3.70 Å, 6 Sn at 3.31–3.64 Å, 2 Sr at 4.04 Å
Sn ×2 at 0.6667 0.3333 0.9674; neighbours 4 Hg at 2.89–3.38 Å, 6 Sr at 3.31–3.64 Å
Hg ×2 at 0.6667 0.3333 0.5499; neighbours 4 Sn at 2.89–3.38 Å, 6 Sr at 3.26–3.70 Å
Volume 83.3 Å³ per formula unit, formation energy -2.01 eV per formula unit
Same arrangement of atoms: CaHgSn